Crystal structures of Ag2CdGeS4 (calculated, ±1.2 kcal/mol)

A) Pmn2_1, 180.1 Å³ per formula unit, relative energy 0.7 kcal/mol
   Cd: 4 S at 2.50–2.55 Å
   Ag: 4 S at 2.51–2.55 Å
   Ge: 4 S at 2.21–2.22 Å
   S: 1 Ge at 2.21 Å, 1 Cd at 2.50 Å, 2 Ag at 2.55 Å
   S: 1 Ge at 2.22 Å, 2 Ag at 2.51–2.55 Å, 1 Cd at 2.55 Å
   S: 1 Ge at 2.21 Å, 1 Cd at 2.54 Å, 2 Ag at 2.55 Å

B) Pna2_1, 180.6 Å³ per formula unit, relative energy 0.0 kcal/mol
   Cd: 4 S at 2.51–2.54 Å
   Ag: 4 S at 2.54–2.59 Å
   Ag: 4 S at 2.51–2.56 Å
   Ge: 4 S at 2.21 Å
   S: 1 Ge at 2.21 Å, 1 Cd at 2.51 Å, 2 Ag at 2.53–2.55 Å
   S: 1 Ge at 2.21 Å, 1 Cd at 2.53 Å, 2 Ag at 2.56–2.59 Å
   S: 1 Ge at 2.21 Å, 1 Cd at 2.51 Å, 2 Ag at 2.54 Å
   S: 1 Ge at 2.22 Å, 2 Ag at 2.51–2.56 Å, 1 Cd at 2.54 Å

---

Crystal structures of Li2AgCd (±7 meV/atom)

a) Fm-3m, 65.6 Å³ per formula unit, energy above the lowest 0 meV/atom; a = 6.402 Å
   Li (0.750, 0.750, 0.750): 4 Cd at 2.77 Å, 4 Ag at 2.77 Å
   Cd (0.000, 0.500, 0.000): 8 Li at 2.77 Å, 6 Ag at 3.20 Å
   Ag (0.000, 0.000, 0.000): 8 Li at 2.77 Å, 6 Cd at 3.20 Å
b) P4/mmm, 66.3 Å³ per formula unit, energy above the lowest 1 meV/atom; a = 4.269 Å, c = 3.640 Å
   Li (0.000, 0.500, 0.500): 4 Cd at 2.81 Å, 4 Ag at 2.81 Å, 4 Li at 3.02 Å
   Cd (0.500, 0.500, 0.000): 8 Li at 2.81 Å, 4 Ag at 3.02 Å
   Ag (0.000, 0.000, 0.000): 8 Li at 2.81 Å, 4 Cd at 3.02 Å

---

Crystal structures of NaAgCd2 (±3 kJ/mol)

A) Fm-3m, 79.9 Å³ per formula unit, relative energy 0.0 kJ/mol; a = 6.836 Å
   Na (0.500, 0.000, 0.500): 8 Cd at 2.96 Å, 6 Ag at 3.42 Å
   Cd (0.250, 0.750, 0.750): 4 Ag at 2.96 Å, 4 Na at 2.96 Å, 6 Cd at 3.42 Å
   Ag (0.000, 0.000, 0.500): 8 Cd at 2.96 Å, 6 Na at 3.42 Å

B) I4/mmm, 80.1 Å³ per formula unit, relative energy 0.9 kJ/mol; a = 4.562 Å, c = 7.694 Å
   Na (0.500, 0.500, 0.500): 8 Cd at 2.98 Å, 6 Ag at 3.23–3.85 Å
   Cd (0.000, 0.500, 0.250): 4 Ag at 2.98 Å, 4 Na at 2.98 Å, 4 Cd at 3.23 Å
   Ag (0.500, 0.500, 0.000): 8 Cd at 2.98 Å, 6 Na at 3.23–3.85 Å